Crystal structure (computed, ±3 kJ/mol per atom)

SrCaZr8P12O48
Space group P-1 (No. 2), 70 atoms in the conventional cell
Cell: a = 8.726 Å, b = 9.178 Å, c = 15.113 Å, α = 74.06 °, β = 89.99 °, γ = 61.62 °
Sr ×1; neighbours 6 O at 2.55–2.58 Å
Ca ×1; neighbours 6 O at 2.45–2.49 Å
Zr ×2; neighbours 6 O at 2.04–2.10 Å
Zr ×2; neighbours 6 O at 2.04–2.10 Å
Zr ×2; neighbours 6 O at 2.01–2.15 Å
Zr ×2; neighbours 6 O at 2.00–2.13 Å
P ×2; neighbours 4 O at 1.52–1.54 Å
P ×2; neighbours 4 O at 1.52–1.54 Å
P ×2; neighbours 4 O at 1.52–1.54 Å
P ×2; neighbours 4 O at 1.52–1.54 Å
P ×2; neighbours 4 O at 1.52–1.54 Å
P ×2; neighbours 4 O at 1.52–1.54 Å
O ×2; neighbours 1 P at 1.52 Å, 1 Zr at 2.08 Å
O ×2; neighbours 1 P at 1.52 Å, 1 Zr at 2.10 Å
O ×2; neighbours 1 P at 1.52 Å, 1 Zr at 2.09 Å
O ×2; neighbours 1 P at 1.52 Å, 1 Zr at 2.10 Å
O ×2; neighbours 1 P at 1.52 Å, 1 Zr at 2.08 Å
O ×2; neighbours 1 P at 1.53 Å, 1 Zr at 2.10 Å
O ×2; neighbours 1 P at 1.53 Å, 1 Zr at 2.00 Å
O ×2; neighbours 1 P at 1.53 Å, 1 Zr at 2.02 Å
O ×2; neighbours 1 P at 1.53 Å, 1 Zr at 2.01 Å
O ×2; neighbours 1 P at 1.53 Å, 1 Zr at 2.02 Å
O ×2; neighbours 1 P at 1.53 Å, 1 Zr at 2.02 Å
O ×2; neighbours 1 P at 1.53 Å, 1 Zr at 2.01 Å
O ×2; neighbours 1 P at 1.52 Å, 1 Zr at 2.04 Å
O ×2; neighbours 1 P at 1.52 Å, 1 Zr at 2.04 Å
O ×2; neighbours 1 P at 1.52 Å, 1 Zr at 2.04 Å
O ×2; neighbours 1 P at 1.52 Å, 1 Zr at 2.04 Å
O ×2; neighbours 1 P at 1.52 Å, 1 Zr at 2.04 Å
O ×2; neighbours 1 P at 1.52 Å, 1 Zr at 2.04 Å
O ×2; neighbours 1 P at 1.54 Å, 1 Zr at 2.14 Å, 1 Ca at 2.49 Å
O ×2; neighbours 1 P at 1.54 Å, 1 Zr at 2.13 Å, 1 Sr at 2.55 Å
O ×2; neighbours 1 P at 1.54 Å, 1 Zr at 2.14 Å, 1 Ca at 2.49 Å
O ×2; neighbours 1 P at 1.54 Å, 1 Zr at 2.13 Å, 1 Sr at 2.55 Å
O ×2; neighbours 1 P at 1.54 Å, 1 Zr at 2.15 Å, 1 Ca at 2.45 Å
O ×2; neighbours 1 P at 1.54 Å, 1 Zr at 2.12 Å, 1 Sr at 2.58 Å
Volume 1011.8 Å³ per formula unit, formation energy -21081 kJ/mol